# Crystal structures (computed, ±0.03 eV per atom)

### Ba2MgTiO4
Space group Pm (No. 6), 8 atoms in the conventional cell
Cell: a = 3.640 Å, b = 3.913 Å, c = 11.140 Å, β = 99.08 °
Ba ×1 at 0.7339 0.5000 0.9575; neighbours 6 O at 2.73–3.55 Å
Ba ×1 at 0.5164 0.0000 0.5429; neighbours 6 O at 2.75–3.49 Å
Mg ×1 at 0.3443 0.0000 0.1866; neighbours 5 O at 1.95–2.05 Å
Ti ×1 at 0.9059 0.5000 0.3141; neighbours 5 O at 1.86–2.02 Å
O ×1 at 0.8856 0.0000 0.2719; neighbours 2 Ti at 2.01 Å, 2 Mg at 2.05 Å, 2 Ba at 3.49 Å
O ×1 at 0.2589 0.0000 0.0097; neighbours 1 Mg at 1.95 Å, 4 Ba at 2.73 Å
O ×1 at 0.9876 0.5000 0.4830; neighbours 1 Ti at 1.86 Å, 4 Ba at 2.75 Å
O ×1 at 0.3674 0.5000 0.2344; neighbours 2 Ti at 2.02 Å, 2 Mg at 2.03 Å, 2 Ba at 3.55 Å
Volume 156.7 Å³ per formula unit, formation energy -22.09 eV per formula unit

### Mo2N5Cl9O
Space group Cc (No. 9), 68 atoms in the conventional cell
Cell: a = 11.080 Å, b = 13.538 Å, c = 12.192 Å, β = 110.07 °
Mo ×4 at 0.9597 0.0495 0.0710; neighbours 5 Cl at 2.23–2.58 Å
Mo ×4 at 0.0178 0.2924 0.8693; neighbours 5 Cl at 2.21–2.41 Å
N ×4 at 0.0074 0.7139 0.9129; neighbours 1 N at 1.10 Å
N ×4 at 0.1407 0.5558 0.7305
N ×4 at 0.7690 0.3937 0.0254; neighbours 1 N at 1.10 Å
N ×4 at 0.8097 0.6254 0.6184; neighbours 1 N at 1.10 Å
N ×4 at 0.0185 0.2404 0.3428; neighbours 1 N at 1.10 Å
Cl ×4 at 0.4625 0.5239 0.8906; neighbours 1 Mo at 2.24 Å
Cl ×4 at 0.6433 0.5327 0.2209; neighbours 1 Mo at 2.23 Å
Cl ×4 at 0.2876 0.6194 0.0972; neighbours 1 Mo at 2.25 Å
Cl ×4 at 0.0370 0.2274 0.0583; neighbours 2 Mo at 2.41–2.58 Å
Cl ×4 at 0.0426 0.4462 0.9348; neighbours 1 Mo at 2.21 Å
Cl ×4 at 0.1889 0.2068 0.8632; neighbours 1 Mo at 2.25 Å
Cl ×4 at 0.8132 0.2489 0.7950; neighbours 1 Mo at 2.21 Å
Cl ×4 at 0.3901 0.6086 0.5847; neighbours 1 Mo at 2.30 Å
Cl ×4 at 0.0117 0.3374 0.6840; neighbours 1 O at 1.54 Å, 1 Mo at 2.32 Å
O ×4 at 0.8989 0.4052 0.6186; neighbours 1 Cl at 1.54 Å
Volume 429.4 Å³ per formula unit, formation energy -3.23 eV per formula unit

### Na3YHfSiP2O12
Space group Cc (No. 9), 80 atoms in the conventional cell
Cell: a = 15.769 Å, b = 9.129 Å, c = 9.050 Å, β = 124.87 °
Na ×4 at 0.2469 0.7854 0.4938; neighbours 6 O at 2.32–2.69 Å
Na ×4 at 0.5004 0.8884 0.7471; neighbours 7 O at 2.38–2.91 Å
Na ×4 at 0.8262 0.0743 0.9001; neighbours 9 O at 2.39–3.01 Å
Y ×4 at 0.3967 0.7538 0.3561; neighbours 6 O at 2.06–2.30 Å
Hf ×4 at 0.6003 0.7438 0.1471; neighbours 6 O at 2.03–2.18 Å
Si ×4 at 0.3543 0.1131 0.4407; neighbours 4 O at 1.59–1.65 Å
P ×4 at 0.4993 0.5468 0.7695; neighbours 4 O at 1.51–1.55 Å
P ×4 at 0.6466 0.0934 0.0512; neighbours 4 O at 1.51–1.56 Å
O ×4 at 0.3485 0.9378 0.4493; neighbours 1 Si at 1.61 Å, 1 Y at 2.20 Å, 2 Na at 2.32–2.41 Å
O ×4 at 0.6517 0.9238 0.0586; neighbours 1 P at 1.55 Å, 1 Hf at 2.18 Å, 3 Na at 2.46–2.72 Å
O ×4 at 0.5495 0.4300 0.7172; neighbours 1 P at 1.55 Å, 1 Hf at 2.03 Å, 1 Na at 3.01 Å
O ×4 at 0.9419 0.9732 0.8369; neighbours 1 P at 1.51 Å, 1 Y at 2.23 Å, 1 Na at 2.39 Å
O ×4 at 0.7414 0.1502 0.2263; neighbours 1 P at 1.52 Å, 1 Y at 2.23 Å, 2 Na at 2.46–2.67 Å
O ×4 at 0.2518 0.1855 0.2609; neighbours 1 Si at 1.64 Å, 1 Hf at 2.06 Å, 2 Na at 2.39–2.47 Å
O ×4 at 0.6407 0.1369 0.8787; neighbours 1 P at 1.56 Å, 1 Hf at 2.11 Å, 2 Na at 2.88–2.91 Å
O ×4 at 0.3656 0.1887 0.6099; neighbours 1 Si at 1.59 Å, 1 Y at 2.06 Å, 1 Na at 2.71 Å
O ×4 at 0.5512 0.1466 0.0368; neighbours 1 P at 1.51 Å, 1 Y at 2.21 Å, 1 Na at 2.47 Å
O ×4 at 0.4585 0.1682 0.4546; neighbours 1 Si at 1.65 Å, 1 Hf at 2.06 Å, 2 Na at 2.38–2.99 Å
O ×4 at 0.4231 0.6409 0.6065; neighbours 1 P at 1.53 Å, 1 Y at 2.30 Å, 3 Na at 2.53–2.69 Å
O ×4 at 0.5855 0.6451 0.9184; neighbours 1 P at 1.54 Å, 1 Hf at 2.14 Å, 2 Na at 2.32–2.60 Å
Volume 267.2 Å³ per formula unit, formation energy -60.77 eV per formula unit

### ZnNi2S5
Space group Pmmn (No. 59), 16 atoms in the conventional cell, origin choice 2
Cell: a = 3.516 Å, b = 13.345 Å, c = 6.329 Å
Zn ×2 at 0.2500 0.7500 0.9073; neighbours 6 S at 2.37–2.59 Å
Ni ×4 at 0.7500 0.6045 0.4806; neighbours 5 S at 2.20–2.24 Å
S ×2 at 0.2500 0.2500 0.3441; neighbours 2 Ni at 2.24 Å, 2 Zn at 2.37 Å
S ×4 at 0.2500 0.5463 0.6596; neighbours 3 Ni at 2.20–2.23 Å
S ×4 at 0.7500 0.8290 0.1576; neighbours 1 S at 2.11 Å, 1 Ni at 2.23 Å, 2 Zn at 2.59 Å
Volume 148.5 Å³ per formula unit, formation energy -2.34 eV per formula unit


# Crystal structures (±0.05 eV per atom)

TmSeClO3
Space group Pnma (No. 62), 24 atoms in the conventional cell
Cell: a = 7.142 Å, b = 6.858 Å, c = 8.689 Å
Tm ×4 at 0.8953 0.7500 0.4599; neighbours 5 O at 2.17–2.34 Å, 2 Cl at 2.67–2.70 Å
Se ×4 at 0.7903 0.7500 0.8656; neighbours 3 O at 1.66–1.71 Å
Cl ×4 at 0.5593 0.7500 0.3168; neighbours 2 Tm at 2.67–2.70 Å
O ×4 at 0.7454 0.7500 0.6777; neighbours 1 Se at 1.66 Å, 1 Tm at 2.17 Å
O ×8 at 0.6413 0.5727 0.9314; neighbours 1 Se at 1.71 Å, 2 Tm at 2.24–2.34 Å
Volume 106.4 Å³ per formula unit, formation energy −13.79 eV per formula unit

YCrO3
Space group P6_3/mmc (No. 194), 10 atoms in the conventional cell
Cell: a = 3.481 Å, c = 11.771 Å
Y ×2 at 0.0000 0.0000 0.0000; neighbours 8 O at 2.25–2.94 Å
Cr ×2 at 0.3333 0.6667 0.2500; neighbours 5 O at 1.92–2.01 Å
O ×4 at 0.6667 0.3333 0.9133; neighbours 1 Cr at 1.92 Å, 3 Y at 2.25 Å
O ×2 at 0.0000 0.0000 0.7500; neighbours 3 Cr at 2.01 Å, 2 Y at 2.94 Å
Volume 61.8 Å³ per formula unit, formation energy −15.03 eV per formula unit
Same arrangement of atoms: YbAlO3, TmGaO3, LuGaO3, TmAlO3

Cr2P3S12
Space group P2_1/c (No. 14), 68 atoms in the conventional cell
Cell: a = 9.585 Å, b = 10.685 Å, c = 18.698 Å, β = 114.01 °
Cr ×4 at 0.7307 0.2945 0.1043; neighbours 6 S at 2.27–2.47 Å
Cr ×4 at 0.2704 0.7842 0.2105; neighbours 6 S at 2.26–2.46 Å
P ×4 at 0.2884 0.7365 0.0575; neighbours 4 S at 2.02–2.06 Å
P ×4 at 0.4305 0.2270 0.1319; neighbours 4 S at 1.90–2.09 Å
P ×4 at 0.9879 0.3932 0.2533; neighbours 4 S at 1.92–2.09 Å
S ×4 at 0.8431 0.1705 0.0440; neighbours 1 P at 2.06 Å, 1 Cr at 2.28 Å
S ×4 at 0.4041 0.6130 0.0203; neighbours 1 P at 2.02 Å, 1 Cr at 2.37 Å
S ×4 at 0.5485 0.1313 0.0778; neighbours 1 P at 2.07 Å, 1 Cr at 2.37 Å
S ×4 at 0.1583 0.6496 0.1068; neighbours 1 P at 2.05 Å, 1 Cr at 2.30 Å
S ×4 at 0.2142 0.2440 0.0851; neighbours 1 P at 1.90 Å
S ×4 at 0.8717 0.4717 0.1431; neighbours 1 P at 2.08 Å, 1 Cr at 2.27 Å
S ×4 at 0.4107 0.8611 0.1406; neighbours 1 P at 2.02 Å, 1 Cr at 2.37 Å
S ×4 at 0.1318 0.9627 0.1841; neighbours 1 P at 2.08 Å, 1 Cr at 2.26 Å
S ×4 at 0.5688 0.3861 0.1651; neighbours 1 P at 2.09 Å, 2 Cr at 2.46 Å
S ×4 at 0.7937 0.9074 0.1987; neighbours 1 P at 1.92 Å
S ×4 at 0.8961 0.2123 0.2302; neighbours 1 P at 2.09 Å, 2 Cr at 2.41 Å
S ×4 at 0.5464 0.1239 0.2328; neighbours 1 P at 2.07 Å, 1 Cr at 2.37 Å
Volume 437.3 Å³ per formula unit, formation energy −4.73 eV per formula unit

CrN2
Space group C2 (No. 5), 72 atoms in the conventional cell
Cell: a = 11.554 Å, b = 11.419 Å, c = 8.745 Å, β = 90.70 °
Cr ×4 at 0.7164 0.9057 0.5343; neighbours 4 N at 1.66–1.82 Å
Cr ×4 at 0.2882 0.1034 0.0289; neighbours 4 N at 1.65–1.83 Å
Cr ×4 at 0.6044 0.7148 0.2815; neighbours 4 N at 1.65–1.84 Å
Cr ×4 at 0.4082 0.2883 0.7828; neighbours 4 N at 1.65–1.83 Å
Cr ×4 at 0.8990 0.0043 0.2533; neighbours 4 N at 1.64–1.82 Å
Cr ×2 at 0.5000 0.9010 0.0000; neighbours 4 N at 1.65–1.82 Å
Cr ×2 at 0.5000 0.0980 0.5000; neighbours 4 N at 1.66–1.81 Å
N ×4 at 0.7983 0.8586 0.7025; neighbours 2 Cr at 1.65–1.82 Å
N ×4 at 0.2230 0.1432 0.1924; neighbours 2 Cr at 1.69–1.78 Å
N ×4 at 0.6490 0.7813 0.4430; neighbours 2 Cr at 1.68–1.80 Å
N ×4 at 0.3562 0.2171 0.9559; neighbours 2 Cr at 1.65–1.83 Å
N ×4 at 0.6153 0.0046 0.5722; neighbours 2 Cr at 1.66–1.81 Å
N ×4 at 0.3913 0.9833 0.0583; neighbours 2 Cr at 1.65–1.83 Å
N ×4 at 0.4898 0.6053 0.3131; neighbours 2 Cr at 1.64–1.84 Å
N ×4 at 0.5178 0.3800 0.8154; neighbours 2 Cr at 1.66–1.82 Å
N ×4 at 0.8089 0.9609 0.4094; neighbours 2 Cr at 1.66–1.80 Å
N ×4 at 0.1829 0.0560 0.8927; neighbours 2 Cr at 1.69–1.78 Å
N ×4 at 0.5530 0.8125 0.1597; neighbours 2 Cr at 1.65–1.82 Å
N ×4 at 0.4539 0.1811 0.6430; neighbours 2 Cr at 1.66–1.81 Å
Volume 48.1 Å³ per formula unit, formation energy 1.54 eV per formula unit

Li3Mn4H12P3O19
Space group R3c (No. 161), 246 atoms in the conventional cell
Cell: a = 10.724 Å, c = 26.382 Å
Li ×18 at 0.4265 0.5199 0.5813; neighbours 4 O at 1.99–2.08 Å
Mn ×18 at 0.8762 0.4155 0.4313; neighbours 4 O at 2.02–2.04 Å
Mn ×6 at 0.6667 0.3333 0.3370; neighbours 4 O at 1.98–2.05 Å
P ×18 at 0.1576 0.3539 0.6481; neighbours 4 O at 1.53–1.55 Å
H ×18 at 0.1878 0.5016 0.4880; neighbours 1 O at 0.97 Å
H ×18 at 0.0773 0.3830 0.5224; neighbours 1 O at 0.97 Å
H ×18 at 0.6497 0.5147 0.5675; neighbours 1 O at 0.97 Å
H ×18 at 0.2812 0.8165 0.3783; neighbours 1 O at 0.98 Å
O ×18 at 0.1596 0.4956 0.6369; neighbours 1 P at 1.54 Å, 1 Li at 1.99 Å, 1 Mn at 2.05 Å
O ×18 at 0.1425 0.4862 0.5208; neighbours 2 H at 0.97 Å, 1 Li at 2.05 Å
O ×18 at 0.9155 0.2496 0.4410; neighbours 1 P at 1.54 Å, 1 Mn at 2.04 Å, 1 Li at 2.08 Å
O ×18 at 0.6702 0.1099 0.4832; neighbours 1 P at 1.53 Å, 1 Mn at 2.02 Å
O ×18 at 0.8940 0.1975 0.5337; neighbours 1 P at 1.55 Å, 1 Mn at 2.04 Å
O ×18 at 0.5553 0.4367 0.5769; neighbours 2 H at 0.97 Å, 1 Li at 1.99 Å
O ×6 at 0.6667 0.3333 0.4121; neighbours 4 Mn at 1.98–2.02 Å
Volume 438.0 Å³ per formula unit, formation energy −76.44 eV per formula unit

Zr2CuZn
Space group Amm2 (No. 38), 8 atoms in the conventional cell
Cell: a = 3.278 Å, b = 6.578 Å, c = 6.580 Å
Zr ×4 at 0.5000 0.2519 0.6254; neighbours 4 Cu at 2.84 Å, 4 Zn at 2.84 Å, 6 Zr at 3.26–3.31 Å
Zn ×2 at 0.0000 0.5000 0.8782; neighbours 8 Zr at 2.84 Å
Cu ×2 at 0.0000 0.0000 0.8719; neighbours 8 Zr at 2.84 Å, 2 Cu at 3.28 Å
Volume 70.9 Å³ per formula unit, formation energy −0.72 eV per formula unit